# Crystal structures (calculated, ±0.05 eV/atom)

ErPdIn2
Space group I4mm (No. 107), 80 atoms in the conventional cell
Cell: a = 13.539 Å, c = 9.023 Å
Er ×8 at 0.2183 0.5000 0.8895; neighbours 5 Pd at 3.02–3.86 Å, 9 In at 3.08–3.37 Å, 3 Er at 3.87–4.03 Å
Er ×8 at 0.7027 0.2973 0.3761; neighbours 4 Pd at 2.97–3.19 Å, 10 In at 3.13–3.67 Å, 3 Er at 4.02–4.03 Å
Er ×2 at 0.5000 0.5000 0.9598; neighbours 4 Pd at 3.15 Å, 8 In at 3.22–3.29 Å, 5 Er at 3.87–4.24 Å
Er ×2 at 0.0000 0.0000 0.9902; neighbours 4 Pd at 2.91 Å, 8 In at 3.29 Å, 5 Er at 4.02–4.24 Å
In ×16 at 0.8579 0.3501 0.1274; neighbours 3 Pd at 2.80–2.82 Å, 4 In at 2.97–3.42 Å, 4 Er at 3.13–3.19 Å
In ×8 at 0.1175 0.5000 0.3647; neighbours 3 Pd at 2.71–2.76 Å, 6 In at 2.97–3.24 Å, 4 Er at 3.36–3.67 Å
In ×8 at 0.3686 0.6314 0.7252; neighbours 3 Pd at 2.77–2.84 Å, 6 Er at 3.08–3.46 Å, 2 In at 3.09 Å
In ×8 at 0.3361 0.5000 0.2190; neighbours 3 Pd at 2.75–2.85 Å, 5 Er at 3.13–3.37 Å, 5 In at 3.14–3.42 Å
Pd ×4 at 0.0000 0.5000 0.1141; neighbours 8 In at 2.76–2.80 Å, 4 Er at 3.58–3.86 Å
Pd ×8 at 0.1610 0.8390 0.5335; neighbours 5 In at 2.75–2.84 Å, 5 Er at 2.97–3.19 Å
Pd ×8 at 0.2862 0.5000 0.5258; neighbours 6 In at 2.71–2.85 Å, 4 Er at 2.91–3.41 Å
Volume 82.7 Å³ per formula unit, formation energy -0.813 eV/atom
Same arrangement of atoms: DyPdIn2, HoPdIn2

ErPd2In
Space group Fm-3m (No. 225), 16 atoms in the conventional cell
Cell: a = 6.642 Å
Er ×4 at 0.5000 0.5000 0.0000; neighbours 8 Pd at 2.88 Å, 6 In at 3.32 Å, 12 Er at 4.70 Å
In ×4 at 0.0000 0.0000 0.5000; neighbours 8 Pd at 2.88 Å, 6 Er at 3.32 Å
Pd ×8 at 0.7500 0.7500 0.2500; neighbours 4 In at 2.88 Å, 4 Er at 2.88 Å, 6 Pd at 3.32 Å
Volume 73.3 Å³ per formula unit, formation energy -0.948 eV/atom
Same arrangement of atoms: LaSmIr2, LiLuPd2, TmNbRu2, TmRh2Sb

PmErIn2
Space group I4/mmm (No. 139), 8 atoms in the conventional cell
Cell: a = 5.305 Å, c = 7.446 Å
Pm ×2 at 0.5000 0.5000 0.5000; neighbours 8 In at 3.24 Å, 6 Er at 3.72–3.75 Å
Er ×2 at 0.0000 0.0000 0.5000; neighbours 8 In at 3.24 Å, 6 Pm at 3.72–3.75 Å
In ×4 at 0.5000 0.0000 0.7500; neighbours 4 Pm at 3.24 Å, 4 Er at 3.24 Å
Volume 104.8 Å³ per formula unit, formation energy -0.593 eV/atom
Same arrangement of atoms: RbKNa2, NaTl2Sn, Na2SrCa, SrHg2Sn

Er21Rh10In4
Space group I4/mcm (No. 140), 140 atoms in the conventional cell
Cell: a = 11.464 Å, c = 24.562 Å
Er ×32 at 0.7045 0.5770 0.1920; neighbours 3 Rh at 2.73–2.92 Å, 3 In at 3.10–3.56 Å, 9 Er at 3.35–4.14 Å
Er ×8 at 0.5000 0.0000 0.1018; neighbours 4 Rh at 2.96–3.03 Å, 2 In at 3.25 Å, 11 Er at 3.49–4.14 Å
Er ×8 at 0.6505 0.1505 0.0000; neighbours 5 Rh at 2.70–4.08 Å, 10 Er at 3.49–3.62 Å
Er ×32 at 0.5757 0.7011 0.0699; neighbours 5 Rh at 2.88–3.40 Å, 1 In at 3.37 Å, 9 Er at 3.43–3.63 Å
Er ×4 at 0.5000 0.0000 0.2500; neighbours 4 In at 3.03 Å, 10 Er at 3.64–3.78 Å
In ×16 at 0.1575 0.6575 0.1839; neighbours 10 Er at 3.03–3.56 Å, 1 Rh at 3.14 Å
Rh ×16 at 0.6869 0.1869 0.1074; neighbours 8 Er at 2.70–3.40 Å, 1 In at 3.14 Å
Rh ×8 at 0.5980 0.0980 0.5000; neighbours 9 Er at 2.88–4.08 Å, 1 Rh at 3.18 Å
Rh ×4 at 0.0000 0.0000 0.5000; neighbours 8 Er at 3.00 Å, 2 Rh at 3.22 Å
Rh ×8 at 0.5000 0.5000 0.1311; neighbours 8 Er at 2.89–2.92 Å, 2 Rh at 2.92–3.22 Å
Rh ×4 at 0.5000 0.5000 0.2500; neighbours 8 Er at 2.88 Å, 2 Rh at 2.92 Å
Volume 807.0 Å³ per formula unit, formation energy -0.728 eV/atom

ErRhIn
Space group P-62m (No. 189), 9 atoms in the conventional cell
Cell: a = 7.388 Å, c = 3.845 Å
Er ×3 at 0.0000 0.5938 0.5000; neighbours 5 Rh at 2.95–3.00 Å, 6 In at 3.14–3.26 Å, 6 Er at 3.85–3.88 Å
In ×3 at 0.2578 0.0000 0.0000; neighbours 4 Rh at 2.71–2.78 Å, 6 Er at 3.14–3.26 Å, 2 In at 3.30 Å
Rh ×2 at 0.6667 0.3333 0.0000; neighbours 3 In at 2.78 Å, 6 Er at 2.95 Å
Rh ×1 at 0.0000 0.0000 0.5000; neighbours 6 In at 2.71 Å, 3 Er at 3.00 Å
Volume 60.6 Å³ per formula unit, formation energy -0.837 eV/atom
Same arrangement of atoms: SmCuIn, TbPtSn, HoNiIn, YbAuIn

Er4In5S13
Space group Pbam (No. 55), 44 atoms in the conventional cell
Cell: a = 11.784 Å, b = 20.991 Å, c = 3.796 Å
Er ×4 at 0.1794 0.8406 0.0000; neighbours 8 S at 2.73–3.15 Å
Er ×4 at 0.0201 0.6730 0.0000; neighbours 8 S at 2.78–3.64 Å
In ×2 at 0.0000 0.0000 0.0000; neighbours 6 S at 2.47–2.70 Å
In ×4 at 0.3460 0.9910 0.5000; neighbours 6 S at 2.55–2.65 Å
In ×4 at 0.3424 0.6667 0.5000; neighbours 5 S at 2.44–3.28 Å
S ×4 at 0.3550 0.8651 0.5000; neighbours 1 In at 2.65 Å, 4 Er at 2.83–2.85 Å
S ×4 at 0.0898 0.7617 0.5000; neighbours 4 Er at 2.73–2.78 Å, 1 In at 3.28 Å
S ×4 at 0.0039 0.9082 0.5000; neighbours 3 In at 2.47–2.70 Å, 2 Er at 3.15 Å
S ×4 at 0.2048 0.9740 0.0000; neighbours 3 In at 2.47–2.55 Å, 1 Er at 2.82 Å
S ×4 at 0.3393 0.7395 0.0000; neighbours 2 In at 2.44 Å, 2 Er at 2.81–2.84 Å
S ×4 at 0.1559 0.6131 0.5000; neighbours 2 In at 2.47–2.56 Å, 2 Er at 2.78 Å
S ×2 at 0.5000 0.0000 0.0000; neighbours 4 In at 2.63 Å, 2 Er at 3.64 Å
Volume 469.5 Å³ per formula unit, formation energy -1.444 eV/atom

SmErIn2
Space group Fm-3m (No. 225), 16 atoms in the conventional cell
Cell: a = 7.474 Å
Sm ×4 at 0.5000 0.5000 0.0000; neighbours 8 In at 3.24 Å, 6 Er at 3.74 Å
Er ×4 at 0.5000 0.5000 0.5000; neighbours 8 In at 3.24 Å, 6 Sm at 3.74 Å
In ×8 at 0.7500 0.2500 0.2500; neighbours 4 Er at 3.24 Å, 4 Sm at 3.24 Å
Volume 104.4 Å³ per formula unit, formation energy -0.596 eV/atom
Same arrangement of atoms: AcTlTe2, PmTmZn2, LaPmTl2, Li2CdHg

TbErIn2
Space group Fm-3m (No. 225), 16 atoms in the conventional cell
Cell: a = 7.416 Å
Tb ×4 at 0.5000 0.0000 0.0000; neighbours 8 In at 3.21 Å, 6 Er at 3.71 Å
Er ×4 at 0.5000 0.5000 0.0000; neighbours 8 In at 3.21 Å, 6 Tb at 3.71 Å
In ×8 at 0.2500 0.7500 0.2500; neighbours 4 Tb at 3.21 Å, 4 Er at 3.21 Å
Volume 102.0 Å³ per formula unit, formation energy -0.583 eV/atom
Same arrangement of atoms: MgYAu2, Li2EuSn, YbLuIn2, CaEuTl2